## Crystal structures (calculated, from a machine-learned potential, ±1.2 kcal/mol per atom)

### LiFeF4
Space group P-1 (No. 2), 36 atoms in the conventional cell
Cell: a = 6.455 Å, b = 7.473 Å, c = 10.079 Å, α = 85.42 °, β = 71.39 °, γ = 69.50 °
Li ×2 at 0.8281 0.2412 0.9843; neighbours 5 F at 1.80–2.16 Å
Li ×2 at 0.9488 0.6068 0.7989; neighbours 4 F at 1.84–2.10 Å
Li ×2 at 0.9076 0.8093 0.5564; neighbours 4 F at 1.84–1.92 Å
Fe ×2 at 0.3699 0.1240 0.8944; neighbours 6 F at 1.87–2.06 Å
Fe ×2 at 0.6391 0.4676 0.7047; neighbours 6 F at 1.82–2.05 Å
Fe ×2 at 0.2958 0.8779 0.6853; neighbours 6 F at 1.81–2.04 Å
F ×2 at 0.7594 0.4198 0.8588; neighbours 2 Li at 1.80–2.10 Å, 1 Fe at 1.91 Å
F ×2 at 0.6209 0.0968 0.9698; neighbours 2 Fe at 1.94–2.06 Å, 1 Li at 2.03 Å
F ×2 at 0.8878 0.7107 0.9730; neighbours 2 Li at 1.84–2.16 Å, 1 Fe at 1.87 Å
F ×2 at 0.5385 0.9526 0.7341; neighbours 2 Fe at 1.91–2.04 Å
F ×2 at 0.4030 0.3368 0.7851; neighbours 2 Fe at 1.90–2.02 Å
F ×2 at 0.8649 0.5897 0.6423; neighbours 2 Li at 1.85 Å, 1 Fe at 1.90 Å
F ×2 at 0.3680 0.6836 0.8298; neighbours 1 Li at 1.89 Å, 2 Fe at 2.02–2.05 Å
F ×2 at 0.1215 0.0572 0.8565; neighbours 2 Fe at 1.99–2.03 Å, 1 Li at 2.01 Å
F ×2 at 0.0274 0.8246 0.7054; neighbours 1 Fe at 1.86 Å, 2 Li at 1.92–1.96 Å
F ×2 at 0.2652 0.0606 0.5570; neighbours 1 Fe at 1.81 Å, 1 Li at 1.84 Å
F ×2 at 0.5034 0.3537 0.4221; neighbours 2 Fe at 1.92–1.97 Å
F ×2 at 0.8104 0.2562 0.5898; neighbours 1 Fe at 1.82 Å, 1 Li at 1.87 Å
Volume 71.9 Å³ per formula unit, formation energy -377 kcal/mol

### MgFe2Mo2Cl2O8
Space group C2/m (No. 12), 30 atoms in the conventional cell
Cell: a = 9.727 Å, b = 10.389 Å, c = 4.964 Å, β = 91.58 °
Mg ×2 at 0.0000 0.0000 0.5000; neighbours 4 O at 2.04 Å, 2 Cl at 2.55 Å
Fe ×4 at 0.7442 0.0000 0.7492; neighbours 4 O at 2.01–2.22 Å, 2 Cl at 2.38–2.62 Å
Mo ×4 at 0.0000 0.2621 0.5000; neighbours 4 O at 1.74–1.80 Å
Cl ×4 at 0.7745 0.0000 0.2272; neighbours 2 Fe at 2.38–2.62 Å, 1 Mg at 2.55 Å
O ×8 at 0.1059 0.6426 0.7059; neighbours 1 Mo at 1.74 Å, 1 Fe at 2.01 Å
O ×8 at 0.9061 0.8530 0.6946; neighbours 1 Mo at 1.80 Å, 1 Mg at 2.04 Å, 1 Fe at 2.22 Å
Volume 250.7 Å³ per formula unit, formation energy -624 kcal/mol

### Er2Ni7
Space group R-3m (No. 166), 54 atoms in the conventional cell
Cell: a = 4.894 Å, c = 35.889 Å
Er ×6 at 0.0000 0.0000 0.9494; neighbours 18 Ni at 2.83–3.25 Å, 2 Er at 3.47–3.63 Å
Er ×6 at 0.0000 0.0000 0.8528; neighbours 12 Ni at 2.79–3.07 Å, 4 Er at 3.15–3.47 Å
Ni ×3 at 0.6667 0.3333 0.8333; neighbours 6 Ni at 2.48 Å, 6 Er at 2.91 Å
Ni ×6 at 0.0000 0.0000 0.7219; neighbours 9 Ni at 2.42–2.83 Å, 3 Er at 2.83 Å
Ni ×6 at 0.6667 0.3333 0.9449; neighbours 9 Ni at 2.43–2.83 Å, 3 Er at 2.83 Å
Ni ×9 at 0.8333 0.6667 0.6667; neighbours 8 Ni at 2.43–2.45 Å, 4 Er at 3.05 Å
Ni ×18 at 0.0014 0.5007 0.8900; neighbours 7 Ni at 2.42–2.48 Å, 5 Er at 2.79–3.25 Å
Volume 124.1 Å³ per formula unit, formation energy -80 kcal/mol
Same arrangement of atoms: Y2Ni7, Ca2Ni7, Ce2Ir7, Tb2Co7